Ternary oxides from H2O and oxides of the alkali metals (computed, ±4 kcal/mol)

element	reaction	energy per formula unit of product (kcal/mol)
Li	Li2O + 3 H2O ⟶ 2 LiH3O2	-12
Na	Na2O + 3 H2O ⟶ 2 NaH3O2	-20
K	K2O + 3 H2O ⟶ 2 KH3O2	-32
Rb	Rb2O + 3 H2O ⟶ 2 RbH3O2	-34
Cs	Cs2O + 3 H2O ⟶ 2 CsH3O2	-33